# Relaxed crystal structures (calculated, from a machine-learned potential, ±5 kJ/mol per atom)

### AgSrB7O12
Space group C2/c (No. 15), 168 atoms in the conventional cell
Cell: a = 6.615 Å, b = 11.503 Å, c = 21.937 Å, β = 92.38 °
Sr ×8 at 0.4955 0.3348 0.9432; neighbours 11 O at 2.48–3.09 Å
Ag ×8 at 0.8602 0.4013 0.1985; neighbours 4 O at 2.37–2.53 Å
B ×8 at 0.4355 0.2730 0.1909; neighbours 3 O at 1.35–1.37 Å
B ×8 at 0.9611 0.3802 0.5633; neighbours 3 O at 1.34–1.40 Å
B ×8 at 0.3146 0.4539 0.6922; neighbours 3 O at 1.37 Å
B ×8 at 0.2964 0.0351 0.9080; neighbours 4 O at 1.43–1.50 Å
B ×8 at 0.9916 0.1670 0.9170; neighbours 4 O at 1.43–1.49 Å
B ×8 at 0.1193 0.1570 0.2107; neighbours 4 O at 1.44–1.49 Å
B ×8 at 0.3487 0.0799 0.5621; neighbours 3 O at 1.35–1.38 Å
O ×8 at 0.1545 0.4162 0.5681; neighbours 2 B at 1.34–1.50 Å, 1 Sr at 2.52 Å
O ×8 at 0.2259 0.0652 0.2479; neighbours 2 B at 1.37–1.49 Å, 1 Ag at 2.37 Å
O ×8 at 0.3948 0.4360 0.0683; neighbours 2 B at 1.43 Å, 2 Sr at 2.75–3.08 Å
O ×8 at 0.9577 0.3833 0.4291; neighbours 2 B at 1.35–1.48 Å, 1 Sr at 2.54 Å
O ×8 at 0.5249 0.4001 0.8333; neighbours 2 B at 1.37–1.48 Å, 1 Sr at 2.54 Å
O ×8 at 0.2963 0.3383 0.4484; neighbours 2 B at 1.36–1.49 Å, 2 Sr at 2.70–2.81 Å
O ×4 at 0.0000 0.2077 0.7500; neighbours 2 B at 1.37 Å
O ×8 at 0.2383 0.2828 0.8258; neighbours 2 B at 1.35–1.44 Å, 1 Sr at 3.09 Å
O ×8 at 0.6927 0.0288 0.6590; neighbours 2 B at 1.37–1.48 Å, 1 Ag at 2.53 Å
O ×8 at 0.8058 0.4626 0.5637; neighbours 2 B at 1.38–1.40 Å, 1 Sr at 2.48 Å
O ×8 at 0.3995 0.2311 0.0553; neighbours 2 B at 1.35–1.49 Å, 2 Sr at 2.72–2.83 Å
O ×8 at 0.5589 0.3165 0.1478; neighbours 2 B at 1.37–1.46 Å, 1 Ag at 2.45 Å
O ×4 at 0.0000 0.2321 0.2500; neighbours 2 B at 1.47 Å, 2 Ag at 2.42 Å
Volume 208.5 Å³ per formula unit, formation energy -5437 kJ/mol

### CaPd3Ti4O12
Space group Im-3 (No. 204), 40 atoms in the conventional cell
Cell: a = 7.458 Å
Ca ×2 at 0.0000 0.0000 0.0000; neighbours 12 O at 2.58 Å
Ti ×8 at 0.2500 0.2500 0.7500; neighbours 6 O at 1.96 Å
Pd ×6 at 0.5000 0.0000 0.5000; neighbours 4 O at 2.04 Å
O ×24 at 0.3200 0.2052 0.5000; neighbours 2 Ti at 1.96 Å, 1 Pd at 2.04 Å, 1 Ca at 2.58 Å
Volume 207.4 Å³ per formula unit, formation energy -4749 kJ/mol

### Sr4GaSi3
Space group Pmm2 (No. 25), 8 atoms in the conventional cell
Cell: a = 4.134 Å, b = 4.751 Å, c = 11.425 Å
Sr ×1 at 0.5000 0.5000 0.3651; neighbours 6 Si at 3.26–3.29 Å, 1 Ga at 3.44 Å, 10 Sr at 3.75–4.75 Å
Sr ×1 at 0.5000 0.0000 0.8575; neighbours 5 Si at 3.26–3.35 Å, 2 Ga at 3.35 Å, 10 Sr at 3.84–4.75 Å
Sr ×1 at 0.0000 0.0000 0.1410; neighbours 4 Ga at 3.27 Å, 3 Si at 3.38–3.39 Å, 10 Sr at 3.84–4.75 Å
Sr ×1 at 0.0000 0.5000 0.6388; neighbours 7 Si at 3.26–3.34 Å, 10 Sr at 3.75–4.75 Å
Ga ×1 at 0.5000 0.5000 0.0639; neighbours 2 Si at 2.56 Å, 7 Sr at 3.27–3.44 Å
Si ×1 at 0.5000 0.0000 0.5645; neighbours 2 Si at 2.52 Å, 7 Sr at 3.26–3.35 Å
Si ×1 at 0.0000 0.0000 0.4381; neighbours 2 Si at 2.52 Å, 7 Sr at 3.26–3.39 Å
Si ×1 at 0.0000 0.5000 0.9311; neighbours 2 Ga at 2.56 Å, 7 Sr at 3.26–3.38 Å
Volume 224.4 Å³ per formula unit, formation energy -385 kJ/mol

### MoW3Te6Se2
Space group P3m1 (No. 156), 12 atoms in the conventional cell
Cell: a = 3.451 Å, c = 37.374 Å
Te ×1 at 0.3333 0.6667 0.3275; neighbours 3 W at 2.71 Å
Te ×1 at 0.3333 0.6667 0.7060; neighbours 3 W at 2.70 Å
Te ×1 at 0.6667 0.3333 0.4188; neighbours 3 W at 2.71 Å
Te ×1 at 0.6667 0.3333 0.5169; neighbours 3 W at 2.71 Å
Te ×1 at 0.3333 0.6667 0.2295; neighbours 3 W at 2.71 Å
Te ×1 at 0.3333 0.6667 0.6081; neighbours 3 W at 2.71 Å
Mo ×1 at 0.3333 0.6667 0.0995; neighbours 6 Se at 2.56 Å
W ×1 at 0.3333 0.6667 0.4679; neighbours 6 Te at 2.71 Å, 6 W at 3.45 Å
W ×1 at 0.6667 0.3333 0.2785; neighbours 6 Te at 2.71 Å, 6 W at 3.45 Å
W ×1 at 0.6667 0.3333 0.6571; neighbours 6 Te at 2.70 Å, 6 W at 3.45 Å
Se ×1 at 0.6667 0.3333 0.0564; neighbours 3 Mo at 2.56 Å
Se ×1 at 0.6667 0.3333 0.1426; neighbours 3 Mo at 2.56 Å
Volume 385.4 Å³ per formula unit, formation energy -286 kJ/mol